Crystal structures (computed, from a machine-learned potential, ±0.05 eV/atom)

### AgScSe2
Space group P-3m1 (No. 164), 4 atoms in the conventional cell
Cell: a = 3.864 Å, c = 6.590 Å
Sc ×1; neighbours 6 Se at 2.70 Å
Ag ×1; neighbours 6 Se at 2.85 Å
Se ×2; neighbours 3 Sc at 2.70 Å, 3 Ag at 2.85 Å
Volume 85.2 Å³ per formula unit, formation energy -1.296 eV/atom
Same arrangement of atoms: TlCdS2, LiTiSe2, LiZrSe2, LiHfSe2

---

### Sc2AuAl
Space group Amm2 (No. 38), 8 atoms in the conventional cell
Cell: a = 3.263 Å, b = 7.176 Å, c = 6.538 Å
Sc ×4; neighbours 4 Au at 2.90–2.98 Å, 4 Al at 2.92–2.96 Å, 6 Sc at 3.25–3.93 Å
Al ×2; neighbours 1 Au at 2.78 Å, 8 Sc at 2.92–2.96 Å
Au ×2; neighbours 1 Al at 2.78 Å, 8 Sc at 2.90–2.98 Å, 2 Au at 3.26 Å
Volume 76.5 Å³ per formula unit, formation energy -0.612 eV/atom

---

### WO2
Space group Cmcm (No. 63), 12 atoms in the conventional cell
Cell: a = 2.759 Å, b = 5.269 Å, c = 10.383 Å
W ×4; neighbours 6 O at 2.01–2.06 Å, 2 W at 2.76 Å
O ×8; neighbours 3 W at 2.01–2.06 Å
Volume 37.7 Å³ per formula unit, formation energy -1.562 eV/atom

---

### Ti3WC4
Space group R-3m (No. 166), 24 atoms in the conventional cell
Cell: a = 3.052 Å, c = 29.986 Å
Ti ×6; neighbours 6 C at 2.15–2.17 Å, 9 Ti at 3.04 Å, 3 W at 3.07 Å
Ti ×3; neighbours 6 C at 2.16 Å, 12 Ti at 3.04 Å
W ×3; neighbours 6 C at 2.16 Å, 6 W at 3.05 Å, 6 Ti at 3.07 Å
C ×6; neighbours 6 Ti at 2.15 Å
C ×6; neighbours 3 W at 2.16 Å, 3 Ti at 2.17 Å
Volume 80.6 Å³ per formula unit, formation energy -0.699 eV/atom
Same arrangement of atoms: ZrNb3C4, NbMo3C4, Zr3NbC4

---

### Mn3OF8
Space group Cc (No. 9), 48 atoms in the conventional cell
Cell: a = 8.484 Å, b = 4.913 Å, c = 13.270 Å, β = 91.61 °
Mn ×4; neighbours 1 O at 1.72 Å, 5 F at 1.79–2.00 Å
Mn ×4; neighbours 1 O at 1.83 Å, 5 F at 1.86–2.11 Å
Mn ×4; neighbours 6 F at 1.80–2.07 Å
O ×4; neighbours 2 Mn at 1.72–1.83 Å
F ×4; neighbours 2 Mn at 1.86–2.02 Å
F ×4; neighbours 2 Mn at 1.79–2.11 Å
F ×4; neighbours 2 Mn at 1.80–2.08 Å
F ×4; neighbours 2 Mn at 1.90 Å
F ×4; neighbours 2 Mn at 1.89–1.90 Å
F ×4; neighbours 2 Mn at 1.80–2.07 Å
F ×4; neighbours 2 Mn at 1.87–1.93 Å
F ×4; neighbours 2 Mn at 1.83–2.00 Å
Volume 138.2 Å³ per formula unit, formation energy -2.495 eV/atom

---

### Ni3Cl4
Space group P1 (No. 1), 14 atoms in the conventional cell
Cell: a = 3.457 Å, b = 6.535 Å, c = 11.555 Å, α = 89.00 °, β = 85.47 °, γ = 89.85 °
Ni ×1; neighbours 6 Cl at 2.36–2.44 Å
Ni ×1; neighbours 4 Cl at 2.30–2.54 Å
Ni ×1; neighbours 4 Cl at 2.30–2.46 Å
Ni ×1; neighbours 4 Cl at 2.30–2.48 Å
Ni ×1; neighbours 6 Cl at 2.33–2.47 Å
Ni ×1; neighbours 4 Cl at 2.33–2.42 Å
Cl ×1; neighbours 4 Ni at 2.34–2.46 Å
Cl ×1; neighbours 3 Ni at 2.33–2.41 Å
Cl ×1; neighbours 4 Ni at 2.30–2.44 Å
Cl ×1; neighbours 4 Ni at 2.30–2.54 Å
Cl ×1; neighbours 3 Ni at 2.33–2.42 Å
Cl ×1; neighbours 4 Ni at 2.31–2.48 Å
Cl ×1; neighbours 3 Ni at 2.36–2.41 Å
Cl ×1; neighbours 3 Ni at 2.30–2.41 Å
Volume 130.1 Å³ per formula unit, formation energy -0.671 eV/atom

* * *

Crystal structures (±0.03 eV/atom)

### BaLa2Se4
Space group I-42d (No. 122), 28 atoms in the conventional cell
Cell: a = 9.205 Å, c = 9.167 Å
Ba ×4 at 0.0000 0.5000 0.2500
La ×8 at 0.1272 0.7500 0.6250
Se ×16 at 0.4215 0.8311 0.4405
Volume 194.2 Å³ per formula unit, formation energy -2.351 eV/atom
Same arrangement of atoms: SrLa2Se4, BaCe2S4, SrCe2S4, PbLa2Se4

### Sr2ZnWO6
Space group Fm-3m (No. 225), 40 atoms in the conventional cell
Cell: a = 7.914 Å
Sr ×8 at 0.7500 0.2500 0.2500
Zn ×4 at 0.0000 0.0000 0.5000
W ×4 at 0.0000 0.5000 0.5000
O ×24 at 0.0000 0.0000 0.7594
Volume 123.9 Å³ per formula unit, formation energy -2.740 eV/atom
Same arrangement of atoms: K2NaNdCl6, Ba2GdPaO6, Ba2YPaO6, Rb2AgAsBr6

### Li2TiV3O8
Space group Cc (No. 9), 56 atoms in the conventional cell
Cell: a = 5.750 Å, b = 10.102 Å, c = 9.430 Å, β = 90.18 °
Li ×4 at 0.0037 0.6667 0.8938
Li ×4 at 0.4934 0.5022 0.9934
Ti ×4 at 0.9973 0.6711 0.4952
V ×4 at 0.7610 0.5856 0.2149
V ×4 at 0.5010 0.6719 0.7122
V ×4 at 0.7337 0.9143 0.7202
O ×4 at 0.7476 0.5855 0.5964
O ×4 at 0.0061 0.5180 0.3472
O ×4 at 0.0104 0.6579 0.0997
O ×4 at 0.4945 0.5051 0.3064
O ×4 at 0.2487 0.5873 0.5990
O ×4 at 0.7794 0.7387 0.3402
O ×4 at 0.2242 0.7393 0.3418
O ×4 at 0.4974 0.6680 0.0935
Volume 137.0 Å³ per formula unit, formation energy -2.685 eV/atom

### Li4Co3SnP4O16
Space group Pm (No. 6), 28 atoms in the conventional cell
Cell: a = 4.726 Å, b = 5.876 Å, c = 10.910 Å, β = 94.49 °
Li ×2 at 0.9700 0.7531 0.0138
Li ×2 at 0.5480 0.2610 0.4780
Co ×1 at 0.9992 0.5000 0.2731
Co ×1 at 0.4576 0.5000 0.8095
Co ×1 at 0.4824 0.0000 0.2165
Sn ×1 at 0.9824 0.0000 0.7111
P ×1 at 0.9480 0.0000 0.3848
P ×1 at 0.5407 0.0000 0.9320
P ×1 at 0.3996 0.5000 0.1001
P ×1 at 0.1282 0.5000 0.5790
O ×1 at 0.8328 0.0000 0.5127
O ×2 at 0.8041 0.7916 0.3188
O ×1 at 0.8081 0.5000 0.5714
O ×1 at 0.7203 0.5000 0.1037
O ×2 at 0.6508 0.7862 0.8671
O ×1 at 0.6969 0.0000 0.0614
O ×1 at 0.2483 0.5000 0.9697
O ×2 at 0.2746 0.2948 0.1685
O ×1 at 0.2202 0.0000 0.9333
O ×1 at 0.2690 0.0000 0.3872
O ×2 at 0.2624 0.2955 0.6554
O ×1 at 0.2464 0.5000 0.4513
Volume 302.1 Å³ per formula unit, formation energy -2.271 eV/atom